# Crystal structures (computed, ±0.05 eV per atom)

KMg6AlO8
Space group Amm2 (No. 38), 32 atoms in the conventional cell
Cell: a = 7.069 Å, b = 7.016 Å, c = 7.647 Å
K ×2 at 0.5000 0.5000 0.4779; neighbours 6 O at 2.48–2.75 Å
Mg ×2 at 0.0000 0.5000 0.8854; neighbours 6 O at 2.06–2.42 Å
Mg ×2 at 0.5000 0.5000 0.9133; neighbours 4 O at 1.96–2.05 Å
Mg ×8 at 0.2432 0.7308 0.1856; neighbours 4 O at 1.94–2.07 Å
Al ×2 at 0.0000 0.5000 0.4675; neighbours 4 O at 1.74–1.77 Å
O ×4 at 0.1843 0.5000 0.6192; neighbours 1 Al at 1.74 Å, 3 Mg at 2.00–2.42 Å, 1 K at 2.48 Å
O ×4 at 0.2416 0.5000 0.0363; neighbours 4 Mg at 1.98–2.06 Å
O ×4 at 0.0000 0.2062 0.8341; neighbours 1 Al at 1.77 Å, 3 Mg at 2.07–2.10 Å
O ×4 at 0.5000 0.2693 0.7683; neighbours 3 Mg at 1.94–1.96 Å, 2 K at 2.48–2.75 Å
Volume 189.6 Å³ per formula unit, formation energy -45.57 eV per formula unit

---

KMg14AlO16
Space group P4/mmm (No. 123), 32 atoms in the conventional cell
Cell: a = 8.448 Å, c = 4.303 Å
K ×1 at 0.0000 0.0000 0.0000; neighbours 6 O at 2.15–2.34 Å
Mg ×2 at 0.0000 0.5000 0.0000; neighbours 6 O at 1.89–2.31 Å
Mg ×4 at 0.7514 0.5000 0.5000; neighbours 6 O at 2.10–2.16 Å
Mg ×4 at 0.7504 0.0000 0.5000; neighbours 6 O at 2.11–2.16 Å
Mg ×4 at 0.7515 0.7515 0.0000; neighbours 6 O at 2.11–2.15 Å
Al ×1 at 0.5000 0.5000 0.0000; neighbours 6 O at 1.91–2.15 Å
O ×4 at 0.5000 0.7264 0.0000; neighbours 1 Al at 1.91 Å, 5 Mg at 2.14–2.31 Å
O ×4 at 0.0000 0.7233 0.0000; neighbours 5 Mg at 1.89–2.16 Å, 1 K at 2.34 Å
O ×4 at 0.7482 0.7482 0.5000; neighbours 6 Mg at 2.10–2.15 Å
O ×1 at 0.5000 0.5000 0.5000; neighbours 4 Mg at 2.12 Å, 2 Al at 2.15 Å
O ×2 at 0.0000 0.5000 0.5000; neighbours 6 Mg at 2.10–2.15 Å
O ×1 at 0.0000 0.0000 0.5000; neighbours 4 Mg at 2.11 Å, 2 K at 2.15 Å
Volume 307.1 Å³ per formula unit, formation energy -94.18 eV per formula unit

---

KMg4Al9Si9O36
Space group P1 (No. 1), 59 atoms in the conventional cell
Cell: a = 9.421 Å, b = 9.700 Å, c = 9.730 Å, α = 60.38 °, β = 89.95 °, γ = 89.96 °
K ×1 at 0.8898 0.9970 0.0097; neighbours 6 O at 2.72–2.96 Å
Mg ×1 at 0.7487 0.6666 0.6689; neighbours 6 O at 2.05–2.13 Å
Mg ×1 at 0.2496 0.6665 0.6686; neighbours 6 O at 2.06–2.12 Å
Mg ×1 at 0.7488 0.3350 0.3232; neighbours 6 O at 1.98–2.24 Å
Mg ×1 at 0.2503 0.3344 0.3235; neighbours 6 O at 1.99–2.23 Å
Al ×1 at 0.7480 0.4969 0.0020; neighbours 4 O at 1.71–1.79 Å
Al ×1 at 0.7486 0.0009 0.4968; neighbours 4 O at 1.71–1.77 Å
Al ×1 at 0.2494 0.5022 0.4964; neighbours 4 O at 1.75 Å
Al ×1 at 0.7492 0.5025 0.4964; neighbours 4 O at 1.75 Å
Al ×1 at 0.2503 0.0006 0.4987; neighbours 4 O at 1.71–1.77 Å
Al ×1 at 0.9995 0.6290 0.1077; neighbours 4 O at 1.71–1.75 Å
Al ×1 at 0.9998 0.1177 0.2636; neighbours 4 O at 1.72–1.74 Å
Al ×1 at 0.2504 0.4968 0.0019; neighbours 4 O at 1.71–1.79 Å
Al ×1 at 0.4991 0.2561 0.1090; neighbours 4 O at 1.72 Å
Si ×1 at 0.4990 0.7328 0.8953; neighbours 4 O at 1.62 Å
Si ×1 at 0.9985 0.8966 0.7299; neighbours 4 O at 1.58–1.64 Å
Si ×1 at 0.9986 0.3805 0.8848; neighbours 4 O at 1.59–1.64 Å
Si ×1 at 0.4991 0.3748 0.7303; neighbours 4 O at 1.56–1.64 Å
Si ×1 at 0.4995 0.8823 0.3814; neighbours 4 O at 1.57–1.64 Å
Si ×1 at 0.9987 0.2721 0.6169; neighbours 4 O at 1.61–1.63 Å
Si ×1 at 0.9979 0.7348 0.3806; neighbours 4 O at 1.58–1.64 Å
Si ×1 at 0.4993 0.1035 0.6314; neighbours 4 O at 1.60–1.63 Å
Si ×1 at 0.4992 0.6207 0.2676; neighbours 4 O at 1.61 Å
O ×1 at 0.9937 0.7929 0.9167; neighbours 1 Si at 1.58 Å, 1 Al at 1.75 Å, 1 K at 2.73 Å
O ×1 at 0.4999 0.9235 0.7811; neighbours 2 Si at 1.62 Å
O ×1 at 0.3585 0.6557 0.8627; neighbours 1 Si at 1.63 Å, 1 Al at 1.78 Å, 1 Mg at 2.11 Å
O ×1 at 0.6402 0.6563 0.8630; neighbours 1 Si at 1.63 Å, 1 Al at 1.78 Å, 1 Mg at 2.11 Å
O ×1 at 0.1403 0.4880 0.8566; neighbours 1 Si at 1.63 Å, 1 Al at 1.79 Å, 1 Mg at 2.07 Å
O ×1 at 0.8574 0.4893 0.8557; neighbours 1 Si at 1.63 Å, 1 Al at 1.79 Å, 1 Mg at 2.05 Å
O ×1 at 0.8584 0.8647 0.6514; neighbours 1 Si at 1.63 Å, 1 Al at 1.76 Å, 1 Mg at 2.11 Å
O ×1 at 0.1405 0.8646 0.6538; neighbours 1 Si at 1.63 Å, 1 Al at 1.77 Å, 1 Mg at 2.12 Å
O ×1 at 0.5017 0.3024 0.9138; neighbours 1 Si at 1.56 Å, 1 Al at 1.72 Å
O ×1 at 0.9955 0.3103 0.7623; neighbours 2 Si at 1.63 Å, 1 K at 2.96 Å
O ×1 at 0.3589 0.8550 0.4915; neighbours 1 Si at 1.64 Å, 1 Al at 1.77 Å, 1 Mg at 2.06 Å
O ×1 at 0.6399 0.8542 0.4916; neighbours 1 Si at 1.64 Å, 1 Al at 1.77 Å, 1 Mg at 2.06 Å
O ×1 at 0.3582 0.4849 0.6497; neighbours 1 Si at 1.64 Å, 1 Al at 1.75 Å, 1 Mg at 2.12 Å
O ×1 at 0.6388 0.4861 0.6483; neighbours 1 Si at 1.64 Å, 1 Al at 1.75 Å, 1 Mg at 2.13 Å
O ×1 at 0.1403 0.6527 0.4880; neighbours 1 Si at 1.64 Å, 1 Al at 1.75 Å, 1 Mg at 2.10 Å
O ×1 at 0.8590 0.6494 0.4934; neighbours 1 Si at 1.64 Å, 1 Al at 1.75 Å, 1 Mg at 2.07 Å
O ×1 at 0.5005 0.2332 0.6878; neighbours 2 Si at 1.60–1.62 Å
O ×1 at 0.9927 0.9204 0.3122; neighbours 1 Si at 1.58 Å, 1 Al at 1.73 Å, 1 K at 2.83 Å
O ×1 at 0.9955 0.0822 0.6903; neighbours 2 Si at 1.61–1.64 Å, 1 K at 2.96 Å
O ×1 at 0.4996 0.7553 0.3190; neighbours 2 Si at 1.61 Å
O ×1 at 0.1409 0.3479 0.5136; neighbours 1 Si at 1.62 Å, 1 Al at 1.75 Å, 1 Mg at 2.18 Å
O ×1 at 0.8571 0.3484 0.5123; neighbours 1 Si at 1.62 Å, 1 Al at 1.75 Å, 1 Mg at 2.16 Å
O ×1 at 0.3589 0.5130 0.3458; neighbours 1 Si at 1.62 Å, 1 Al at 1.75 Å, 1 Mg at 2.11 Å
O ×1 at 0.6406 0.5146 0.3445; neighbours 1 Si at 1.62 Å, 1 Al at 1.75 Å, 1 Mg at 2.12 Å
O ×1 at 0.3592 0.1309 0.5260; neighbours 1 Si at 1.61 Å, 1 Al at 1.75 Å, 1 Mg at 2.23 Å
O ×1 at 0.6394 0.1302 0.5260; neighbours 1 Si at 1.61 Å, 1 Al at 1.75 Å, 1 Mg at 2.24 Å
O ×1 at 0.9914 0.7035 0.2353; neighbours 1 Si at 1.59 Å, 1 Al at 1.72 Å, 1 K at 2.77 Å
O ×1 at 0.4998 0.6956 0.0779; neighbours 2 Si at 1.62 Å
O ×1 at 0.8500 0.1441 0.3500; neighbours 2 Al at 1.71–1.72 Å, 1 Mg at 1.98 Å
O ×1 at 0.1490 0.1425 0.3508; neighbours 2 Al at 1.71 Å, 1 Mg at 1.99 Å
O ×1 at 0.1491 0.5175 0.1372; neighbours 2 Al at 1.71 Å, 1 Mg at 2.04 Å
O ×1 at 0.8513 0.5151 0.1370; neighbours 2 Al at 1.71 Å, 1 Mg at 2.03 Å
O ×1 at 0.3521 0.3440 0.1378; neighbours 2 Al at 1.71 Å, 1 Mg at 2.01 Å
O ×1 at 0.6451 0.3453 0.1380; neighbours 2 Al at 1.71 Å, 1 Mg at 2.01 Å
O ×1 at 0.5023 0.0552 0.2365; neighbours 1 Si at 1.57 Å, 1 Al at 1.72 Å
O ×1 at 0.9948 0.2305 0.0581; neighbours 1 Si at 1.59 Å, 1 Al at 1.74 Å, 1 K at 2.72 Å
Volume 772.9 Å³ per formula unit, formation energy -193.47 eV per formula unit

---

KMg8Al17Si19O72
Space group P1 (No. 1), 117 atoms in the conventional cell
Cell: a = 9.834 Å, b = 9.854 Å, c = 18.628 Å, α = 89.98 °, β = 89.90 °, γ = 60.21 °
K: neighbours 6 O at 2.68–3.04 Å
Mg: neighbours 6 O at 1.95–2.39 Å
Al: neighbours 4 O at 1.66–1.81 Å
Si: neighbours 4 O at 1.56–1.70 Å
O: neighbours 0 to 2 Si at 1.56–1.70 Å, 0 to 2 Al at 1.66–1.81 Å, 0 to 1 K at 2.68–3.04 Å, 0 to 1 Mg at 1.95–2.39 Å
Volume 1566.6 Å³ per formula unit, formation energy -380.01 eV per formula unit

---

KMg3AlSi3O12
Space group P1 (No. 1), 20 atoms in the conventional cell
Cell: a = 5.216 Å, b = 5.369 Å, c = 10.183 Å, α = 86.70 °, β = 82.15 °, γ = 61.11 °
K ×1 at 0.5045 0.0051 0.9826; neighbours 12 O at 2.71–3.46 Å
Mg ×1 at 0.2848 0.3710 0.5093; neighbours 6 O at 1.93–2.38 Å
Mg ×1 at 0.6567 0.6243 0.5121; neighbours 6 O at 1.91–2.47 Å
Mg ×1 at 0.9938 0.0009 0.5025; neighbours 6 O at 2.00–2.33 Å
Al ×1 at 0.9050 0.3319 0.7787; neighbours 4 O at 1.73 Å
Si ×1 at 0.2326 0.6737 0.7819; neighbours 4 O at 1.61–1.66 Å
Si ×1 at 0.1004 0.6674 0.2250; neighbours 4 O at 1.59–1.65 Å
Si ×1 at 0.7664 0.3284 0.2253; neighbours 4 O at 1.59–1.65 Å
O ×1 at 0.1291 0.4448 0.8372; neighbours 1 Si at 1.61 Å, 1 Al at 1.73 Å, 2 K at 2.74–3.40 Å
O ×1 at 0.5439 0.5830 0.8338; neighbours 1 Si at 1.61 Å, 1 Al at 1.74 Å, 2 K at 2.71–3.46 Å
O ×1 at 0.9441 0.5020 0.1678; neighbours 2 Si at 1.64 Å, 2 K at 3.27 Å
O ×1 at 0.4507 0.4899 0.1643; neighbours 2 Si at 1.64 Å, 2 K at 3.16–3.34 Å
O ×1 at 0.5865 0.9992 0.5551; neighbours 1 O at 1.58 Å, 3 Mg at 1.93–2.12 Å
O ×1 at 0.4404 0.9924 0.4299; neighbours 1 O at 1.58 Å, 3 Mg at 1.95–2.33 Å
O ×1 at 0.9918 0.9904 0.8352; neighbours 1 Si at 1.62 Å, 1 Al at 1.75 Å, 2 K at 2.74–3.27 Å
O ×1 at 0.9569 0.9967 0.1694; neighbours 2 Si at 1.65 Å, 2 K at 3.21–3.23 Å
O ×1 at 0.9492 0.3275 0.6061; neighbours 1 Al at 1.74 Å, 3 Mg at 1.91–2.00 Å
O ×1 at 0.2709 0.6708 0.6177; neighbours 1 Si at 1.66 Å, 3 Mg at 1.97–2.09 Å
O ×1 at 0.0693 0.6688 0.3829; neighbours 1 Si at 1.59 Å, 3 Mg at 1.97–2.47 Å
O ×1 at 0.7231 0.3319 0.3831; neighbours 1 Si at 1.59 Å, 3 Mg at 1.97–2.38 Å
Volume 247.3 Å³ per formula unit, formation energy -59.52 eV per formula unit

---

K2AlMo3P8O28
Space group P1 (No. 1), 42 atoms in the conventional cell
Cell: a = 7.488 Å, b = 9.131 Å, c = 9.460 Å, α = 117.73 °, β = 102.83 °, γ = 99.92 °
K ×1 at 0.0010 0.7406 0.2409; neighbours 9 O at 2.53–3.40 Å
K ×1 at 0.9992 0.2560 0.7558; neighbours 10 O at 2.59–3.40 Å
Al ×1 at 0.4981 0.2478 0.7523; neighbours 6 O at 1.86–1.96 Å
Mo ×1 at 0.0035 0.0000 0.0031; neighbours 6 O at 2.05–2.11 Å
Mo ×1 at 0.9965 0.4995 0.4966; neighbours 6 O at 1.98–2.05 Å
Mo ×1 at 0.5023 0.7526 0.2479; neighbours 6 O at 1.96–2.07 Å
P ×1 at 0.7632 0.7957 0.5940; neighbours 4 O at 1.51–1.60 Å
P ×1 at 0.7505 0.2814 0.0864; neighbours 4 O at 1.49–1.60 Å
P ×1 at 0.2455 0.7116 0.9022; neighbours 4 O at 1.49–1.60 Å
P ×1 at 0.2406 0.2106 0.4175; neighbours 4 O at 1.51–1.61 Å
P ×1 at 0.3805 0.3269 0.0710; neighbours 4 O at 1.50–1.59 Å
P ×1 at 0.3836 0.8368 0.5801; neighbours 4 O at 1.49–1.60 Å
P ×1 at 0.6147 0.1771 0.4350; neighbours 4 O at 1.50–1.59 Å
P ×1 at 0.6206 0.6598 0.9138; neighbours 4 O at 1.49–1.59 Å
O ×1 at 0.9026 0.9545 0.7581; neighbours 1 P at 1.51 Å, 1 Mo at 2.08 Å, 1 K at 2.74 Å
O ×1 at 0.8922 0.4454 0.2550; neighbours 1 P at 1.55 Å, 1 Mo at 2.02 Å, 1 K at 2.75 Å
O ×1 at 0.0984 0.5522 0.7366; neighbours 1 P at 1.53 Å, 1 Mo at 2.01 Å, 1 K at 2.78 Å
O ×1 at 0.1065 0.0479 0.2517; neighbours 1 P at 1.51 Å, 1 Mo at 2.11 Å, 1 K at 2.73 Å
O ×1 at 0.1978 0.2321 0.0727; neighbours 1 P at 1.50 Å, 1 Mo at 2.06 Å, 1 K at 3.16 Å
O ×1 at 0.2030 0.7244 0.5688; neighbours 1 P at 1.50 Å, 1 Mo at 2.05 Å, 1 K at 3.22 Å
O ×1 at 0.7977 0.2801 0.4402; neighbours 1 P at 1.50 Å, 1 Mo at 2.03 Å, 1 K at 3.16 Å
O ×1 at 0.8013 0.7638 0.9178; neighbours 1 P at 1.50 Å, 1 Mo at 2.08 Å, 1 K at 3.21 Å
O ×1 at 0.6507 0.6913 0.0937; neighbours 1 P at 1.54 Å, 1 Mo at 1.96 Å, 1 K at 2.53 Å
O ×1 at 0.6339 0.1838 0.6004; neighbours 1 P at 1.51 Å, 1 Al at 1.87 Å, 1 K at 2.60 Å
O ×1 at 0.3543 0.8156 0.4045; neighbours 1 P at 1.54 Å, 1 Mo at 1.98 Å, 1 K at 2.54 Å
O ×1 at 0.3613 0.3111 0.9018; neighbours 1 P at 1.51 Å, 1 Al at 1.86 Å, 1 K at 2.59 Å
O ×1 at 0.5540 0.7594 0.6103; neighbours 2 P at 1.60 Å
O ×1 at 0.5458 0.2498 0.1116; neighbours 2 P at 1.59 Å
O ×1 at 0.4507 0.7353 0.8777; neighbours 2 P at 1.59 Å
O ×1 at 0.4484 0.2553 0.3997; neighbours 2 P at 1.59–1.61 Å
O ×1 at 0.8088 0.6283 0.5542; neighbours 1 P at 1.52 Å, 1 Mo at 1.99 Å
O ×1 at 0.8005 0.1207 0.0573; neighbours 1 P at 1.49 Å, 1 Mo at 2.05 Å
O ×1 at 0.2066 0.8787 0.9426; neighbours 1 P at 1.49 Å, 1 Mo at 2.06 Å
O ×1 at 0.1842 0.3720 0.4462; neighbours 1 P at 1.52 Å, 1 Mo at 1.98 Å
O ×1 at 0.7483 0.8316 0.4504; neighbours 1 P at 1.53 Å, 1 Mo at 2.07 Å, 2 K at 2.98–3.40 Å
O ×1 at 0.7291 0.3187 0.9443; neighbours 1 P at 1.52 Å, 1 Al at 1.96 Å, 2 K at 2.94–3.40 Å
O ×1 at 0.2575 0.6679 0.0409; neighbours 1 P at 1.53 Å, 1 Mo at 2.07 Å, 2 K at 2.93–3.30 Å
O ×1 at 0.2660 0.1825 0.5652; neighbours 1 P at 1.51 Å, 1 Al at 1.95 Å, 1 K at 2.94 Å
O ×1 at 0.4493 0.5177 0.2161; neighbours 1 P at 1.53 Å, 1 Mo at 1.98 Å
O ×1 at 0.4389 0.0235 0.7173; neighbours 1 P at 1.49 Å, 1 Al at 1.87 Å
O ×1 at 0.5514 0.9900 0.2845; neighbours 1 P at 1.53 Å, 1 Mo at 1.98 Å
O ×1 at 0.5609 0.4701 0.7840; neighbours 1 P at 1.49 Å, 1 Al at 1.86 Å
Volume 529.0 Å³ per formula unit, formation energy -103.87 eV per formula unit

---

KAlN4
Space group P2_1 (No. 4), 24 atoms in the conventional cell
Cell: a = 7.825 Å, b = 6.135 Å, c = 8.992 Å, β = 90.22 °
K ×2 at 0.6723 0.7173 0.8099; neighbours 9 N at 2.74–3.44 Å
K ×2 at 0.1723 0.7205 0.6903; neighbours 9 N at 2.74–3.46 Å
Al ×2 at 0.5337 0.5811 0.4437; neighbours 3 N at 1.73–1.96 Å
Al ×2 at 0.0353 0.5810 0.0558; neighbours 3 N at 1.73–1.96 Å
N ×2 at 0.6240 0.8033 0.1785; neighbours 2 N at 1.16–1.19 Å, 3 K at 3.24–3.44 Å
N ×2 at 0.1241 0.8026 0.3212; neighbours 2 N at 1.16–1.20 Å, 3 K at 3.23–3.46 Å
N ×2 at 0.4816 0.7982 0.5579; neighbours 2 Al at 1.73 Å, 2 K at 2.74 Å
N ×2 at 0.9822 0.7985 0.9418; neighbours 2 Al at 1.73 Å, 2 K at 2.74 Å
N ×2 at 0.6531 0.6535 0.2594; neighbours 1 N at 1.19 Å, 1 Al at 1.96 Å, 1 K at 3.02 Å
N ×2 at 0.0986 0.9444 0.4032; neighbours 1 N at 1.16 Å, 3 K at 2.84–3.12 Å
N ×2 at 0.3993 0.4456 0.9036; neighbours 1 N at 1.16 Å, 3 K at 2.84–3.11 Å
N ×2 at 0.8437 0.1541 0.7600; neighbours 1 N at 1.20 Å, 1 Al at 1.96 Å, 1 K at 3.03 Å
Volume 107.9 Å³ per formula unit, formation energy -0.52 eV per formula unit

---

K6Na3AlSb4
Space group P6_3/mmc (No. 194), 28 atoms in the conventional cell
Cell: a = 10.094 Å, c = 10.421 Å
K ×12 at 0.4145 0.2072 0.0421; neighbours 3 Na at 3.44–3.82 Å, 5 Sb at 3.59–3.89 Å, 5 K at 3.73–4.33 Å, 1 Al at 3.76 Å
Na ×6 at 0.2320 0.1160 0.7500; neighbours 4 Sb at 3.30–3.36 Å, 6 K at 3.44–3.82 Å, 2 Na at 3.51 Å
Al ×2 at 0.6667 0.3333 0.7500; neighbours 3 Sb at 2.60 Å, 6 K at 3.76 Å
Sb ×6 at 0.5179 0.0358 0.7500; neighbours 1 Al at 2.60 Å, 2 Na at 3.36 Å, 8 K at 3.59–3.89 Å
Sb ×2 at 0.0000 0.0000 0.5000; neighbours 6 Na at 3.30 Å, 6 K at 3.65 Å
Volume 459.8 Å³ per formula unit, formation energy -7.83 eV per formula unit